Crystal structures (calculated, ±5 kJ/mol per atom)

### Ta3Br7
Space group Cmce (No. 64), 80 atoms in the conventional cell
Cell: a = 14.038 Å, b = 13.152 Å, c = 11.508 Å
Ta ×8 at 0.0000 0.3731 0.9096; neighbours 5 Br at 2.57–3.42 Å, 4 Ta at 2.86 Å
Ta ×16 at 0.8948 0.4411 0.1085; neighbours 5 Br at 2.58–2.83 Å, 2 Ta at 2.86 Å
Br ×8 at 0.7500 0.3562 0.2500; neighbours 2 Ta at 2.83 Å
Br ×16 at 0.8744 0.2629 0.0127; neighbours 2 Ta at 2.57–2.61 Å
Br ×8 at 0.0000 0.3562 0.2697; neighbours 3 Ta at 2.62–3.42 Å
Br ×8 at 0.2559 0.5000 0.0000; neighbours 2 Ta at 2.58 Å
Br ×16 at 0.1249 0.5941 0.2488; neighbours 2 Ta at 2.57–2.60 Å
Volume 265.6 Å³ per formula unit, formation energy -977 kJ/mol

### Cs3Mg2Cl7
Space group I4/mmm (No. 139), 24 atoms in the conventional cell
Cell: a = 5.034 Å, c = 26.705 Å
Cs ×4 at 0.0000 0.0000 0.1836; neighbours 9 Cl at 3.45–3.56 Å
Cs ×2 at 0.5000 0.5000 0.5000; neighbours 12 Cl at 3.54–3.56 Å
Mg ×4 at 0.0000 0.0000 0.4053; neighbours 6 Cl at 2.47–2.53 Å
Cl ×8 at 0.0000 0.5000 0.4070; neighbours 2 Mg at 2.52 Å, 4 Cs at 3.49–3.54 Å
Cl ×4 at 0.0000 0.0000 0.3128; neighbours 1 Mg at 2.47 Å, 5 Cs at 3.45–3.56 Å
Cl ×2 at 0.0000 0.0000 0.5000; neighbours 2 Mg at 2.53 Å, 4 Cs at 3.56 Å
Volume 338.3 Å³ per formula unit, formation energy -2696 kJ/mol
Same arrangement of atoms: Ba3Sn2O7, Rb3Mn2Br7, Rb3Mn2Cl7, Ba3Zr2O7

### Rh3Ga
Space group I4/mmm (No. 139), 8 atoms in the conventional cell
Cell: a = 3.836 Å, c = 7.395 Å
Ga ×2 at 0.0000 0.0000 0.0000; neighbours 12 Rh at 2.66–2.71 Å
Rh ×4 at 0.5000 0.0000 0.7500; neighbours 4 Ga at 2.66 Å, 8 Rh at 2.66–2.71 Å
Rh ×2 at 0.5000 0.5000 0.0000; neighbours 8 Rh at 2.66 Å, 4 Ga at 2.71 Å
Volume 54.4 Å³ per formula unit, formation energy -139 kJ/mol
Same arrangement of atoms: CaHo3, AuAl3, Ba3Tb, Na3Tl